Crystal structures (computed, from a machine-learned potential, ±0.03 eV per atom)

### MgCu2Al4O8
Space group P1 (No. 1), 15 atoms in the conventional cell
Cell: a = 5.442 Å, b = 5.499 Å, c = 6.454 Å, α = 75.42 °, β = 65.71 °, γ = 60.44 °
Mg ×1 at 0.1076 0.9792 0.7832; neighbours 5 O at 1.98–2.52 Å
Al ×1 at 0.8322 0.0890 0.2300; neighbours 5 O at 1.82–1.88 Å
Al ×1 at 0.3312 0.1021 0.2145; neighbours 5 O at 1.83–1.89 Å
Al ×1 at 0.2047 0.5581 0.5225; neighbours 5 O at 1.76–1.92 Å
Al ×1 at 0.6964 0.5601 0.5365; neighbours 5 O at 1.78–1.96 Å
Cu ×1 at 0.8479 0.5839 0.9649; neighbours 3 O at 1.96–2.34 Å
Cu ×1 at 0.5845 0.0415 0.7464; neighbours 4 O at 2.01–2.26 Å
O ×1 at 0.4315 0.3248 0.3015; neighbours 3 Al at 1.76–1.84 Å
O ×1 at 0.9161 0.3365 0.3051; neighbours 3 Al at 1.78–1.88 Å, 1 Cu at 2.34 Å
O ×1 at 0.2292 0.9798 0.0332; neighbours 2 Al at 1.85–1.87 Å, 1 Mg at 1.98 Å, 1 Cu at 2.16 Å
O ×1 at 0.3442 0.8393 0.4540; neighbours 3 Al at 1.83–1.96 Å, 1 Mg at 2.09 Å
O ×1 at 0.4008 0.4614 0.7248; neighbours 2 Al at 1.81–1.83 Å, 1 Cu at 2.01 Å, 1 Mg at 2.52 Å
O ×1 at 0.7463 0.9539 0.0411; neighbours 2 Al at 1.88–1.89 Å, 2 Cu at 1.96–2.26 Å, 1 Mg at 2.03 Å
O ×1 at 0.8516 0.8209 0.4624; neighbours 3 Al at 1.82–1.88 Å, 1 Cu at 2.03 Å
O ×1 at 0.9521 0.3875 0.7036; neighbours 2 Al at 1.85–1.88 Å, 1 Cu at 1.96 Å, 1 Mg at 1.98 Å
Volume 152.8 Å³ per formula unit, formation energy -39.57 eV per formula unit

### MgCu4Al2O8
Space group P-1 (No. 2), 15 atoms in the conventional cell
Cell: a = 5.620 Å, b = 5.742 Å, c = 5.923 Å, α = 63.41 °, β = 63.35 °, γ = 88.00 °
Mg ×1 at 0.0000 0.0000 0.5000; neighbours 6 O at 2.04–2.11 Å
Al ×2 at 0.1627 0.4609 0.1910; neighbours 4 O at 1.74–1.84 Å
Cu ×1 at 0.5000 0.5000 0.5000; neighbours 4 O at 1.98–2.01 Å
Cu ×1 at 0.0000 0.0000 0.0000; neighbours 4 O at 1.89–2.02 Å
Cu ×1 at 0.5000 0.0000 0.0000; neighbours 4 O at 1.91–1.98 Å
Cu ×1 at 0.5000 0.0000 0.5000; neighbours 6 O at 1.94–2.36 Å
O ×2 at 0.2877 0.2741 0.4462; neighbours 1 Al at 1.84 Å, 2 Cu at 1.94–2.01 Å, 1 Mg at 2.11 Å
O ×2 at 0.7809 0.7819 0.9425; neighbours 1 Al at 1.84 Å, 2 Cu at 1.98–2.02 Å, 1 Mg at 2.06 Å
O ×2 at 0.7221 0.1984 0.0478; neighbours 1 Al at 1.74 Å, 3 Cu at 1.89–2.10 Å
O ×2 at 0.1895 0.6842 0.5584; neighbours 1 Al at 1.79 Å, 2 Cu at 1.98–2.36 Å, 1 Mg at 2.04 Å
Volume 149.4 Å³ per formula unit, formation energy -26.32 eV per formula unit